Mixtures of solids and their lowest-energy products at 0 K (computed, from a machine-learned potential)

Y2S3 + Pu -> PuS + 2 YS   -1.25 ± 0.5 eV
GeF2 + Mg -> Ge + MgF2   -5.19 ± 0.08 eV
Sc2S3 + 2 Y -> Sc + ScS + 2 YS   -2.24 ± 0.2 eV
YN + CrN: no products of lower energy found
CsCl + Sn: no products of lower energy found
RbF + Ga: no products of lower energy found
Al2Se3 + 2 Np -> 2 Al + Np2Se3   -3.74 ± 0.3 eV
WF6 + 3 Mn -> W + 3 MnF2   -8.30 ± 0.2 eV
PF5 + RhF3: no products of lower energy found
AgCl + NaCl: no products of lower energy found

PbF2 + ReF7 -> PbF3 + ReF6   -0.44 ± 0.08 eV
Ga2S3 + SnS2: no products of lower energy found
Sb2S3 + 2 Pu -> 2 Sb + Pu2S3   -9.34 ± 0.6 eV
PdO + ZrO2: no products of lower energy found
AuF3 + Ce -> Au + CeF3   -13.89 ± 0.1 eV
2 FeCl3 + Pt -> 2 FeCl2 + PtCl2   -0.05 ± 0.18 eV

RuSe2 + CaSe: no products of lower energy found
CeSe2 + PdSe: no products of lower energy found
ZnTe + Sc2Te3: no products of lower energy found
5 XeF4 + 4 Ta → 5 Xe + 4 TaF5   -1525 ± 13 kcal/mol
PmN + Ac: no products of lower energy found
Pr2Se3 + U → 2 PrSe + USe   -11 ± 5 kcal/mol
CrBr3 + Tb → Cr + TbBr3   -94 ± 2 kcal/mol
3 AlBr3 + CeBr3 → CeAl3Br12   -4 ± 3 kcal/mol
NaI + Pt: no products of lower energy found
2 CrO3 + 2 Rh → Cr2O3 + Rh2O3   -89 ± 5 kcal/mol